## Relaxed crystal structures (calculated, machine-learned potential, ±5 kJ/mol per atom)

ZrMnSi2
Space group Pbam (No. 55), 48 atoms in the conventional cell
Cell: a = 9.039 Å, b = 9.836 Å, c = 7.853 Å
Zr ×8 at 0.8270 0.5485 0.2470; neighbours 8 Si at 2.72–2.88 Å, 4 Mn at 2.98–3.03 Å, 5 Zr at 3.27–3.97 Å
Zr ×4 at 0.8323 0.8217 0.0000; neighbours 7 Si at 2.72–2.84 Å, 6 Mn at 3.02–3.08 Å, 4 Zr at 3.29–3.31 Å
Mn ×8 at 0.5833 0.7524 0.2494; neighbours 6 Si at 2.35–2.49 Å, 1 Mn at 2.59 Å, 5 Zr at 2.98–3.08 Å
Mn ×4 at 0.0000 0.0000 0.2472; neighbours 6 Si at 2.47 Å, 2 Mn at 2.59 Å, 4 Zr at 2.99–3.02 Å
Si ×8 at 0.8335 0.8187 0.3508; neighbours 1 Si at 2.34 Å, 3 Mn at 2.47–2.49 Å, 3 Zr at 2.75–2.81 Å
Si ×4 at 0.5379 0.8808 0.0000; neighbours 2 Mn at 2.37 Å, 1 Si at 2.44 Å, 6 Zr at 2.72–2.82 Å
Si ×4 at 0.5420 0.8764 0.5000; neighbours 2 Mn at 2.35 Å, 1 Si at 2.55 Å, 4 Zr at 2.87 Å
Si ×4 at 0.6260 0.6075 0.0000; neighbours 4 Mn at 2.45–2.49 Å, 5 Zr at 2.72–2.84 Å
Si ×4 at 0.6156 0.6088 0.5000; neighbours 4 Mn at 2.44–2.49 Å, 2 Zr at 2.82 Å
Volume 58.2 Å³ per formula unit, formation energy -264 kJ/mol

ZrMnSi2
Space group Immm (No. 71), 48 atoms in the conventional cell
Cell: a = 5.138 Å, b = 7.855 Å, c = 17.269 Å
Zr ×8 at 0.5000 0.7584 0.0946; neighbours 8 Si at 2.75–2.89 Å, 4 Mn at 2.98–3.05 Å, 5 Zr at 3.27–4.06 Å
Zr ×4 at 0.0000 0.0000 0.1411; neighbours 7 Si at 2.71–2.83 Å, 6 Mn at 3.01–3.14 Å, 4 Zr at 3.29 Å
Mn ×8 at 0.2500 0.7500 0.2500; neighbours 6 Si at 2.45–2.49 Å, 2 Mn at 2.57 Å, 4 Zr at 2.98–3.01 Å
Mn ×4 at 0.0000 0.7479 0.0000; neighbours 6 Si at 2.35–2.48 Å, 6 Zr at 3.05–3.14 Å
Si ×4 at 0.7576 0.0000 0.5000; neighbours 2 Mn at 2.35 Å, 2 Si at 2.49–2.65 Å, 4 Zr at 2.89 Å
Si ×4 at 0.2436 0.5000 0.5000; neighbours 2 Mn at 2.38 Å, 2 Si at 2.50–2.63 Å, 6 Zr at 2.77–2.80 Å
Si ×4 at 0.5000 0.5000 0.2018; neighbours 4 Mn at 2.49 Å, 3 Zr at 2.71–2.75 Å
Si ×4 at 0.0000 0.5000 0.2899; neighbours 4 Mn at 2.45 Å, 4 Zr at 2.75–2.83 Å
Si ×8 at 0.5000 0.8509 0.3633; neighbours 1 Si at 2.34 Å, 3 Mn at 2.47 Å, 3 Zr at 2.76–2.80 Å
Volume 58.1 Å³ per formula unit, formation energy -266 kJ/mol